# Crystal structures (calculated, machine-learned potential, ±0.03 eV/atom)

KScW2O8
Space group C2/c (No. 15), 48 atoms in the conventional cell
Cell: a = 10.586 Å, b = 9.940 Å, c = 7.346 Å, β = 130.86 °
K ×4 at 0.5000 0.6999 0.7500; neighbours 12 O at 2.69–3.35 Å
Sc ×4 at 0.5000 0.2737 0.7500; neighbours 8 O at 2.11–2.82 Å
W ×8 at 0.3005 0.0000 0.7676; neighbours 6 O at 1.79–2.20 Å
O ×8 at 0.3088 0.9220 0.5554; neighbours 2 W at 1.79–2.20 Å, 2 K at 2.69–2.75 Å
O ×8 at 0.7954 0.1556 0.8921; neighbours 1 W at 1.80 Å, 2 Sc at 2.16–2.82 Å, 1 K at 2.99 Å
O ×8 at 0.5162 0.1139 0.9559; neighbours 2 W at 2.00–2.07 Å, 1 Sc at 2.12 Å, 1 K at 2.93 Å
O ×8 at 0.1287 0.9060 0.6959; neighbours 1 W at 1.79 Å, 1 Sc at 2.11 Å, 2 K at 2.80–3.35 Å
Volume 146.1 Å³ per formula unit, formation energy -2.688 eV/atom

---

K2SeO4
Space group Pnma (No. 62), 28 atoms in the conventional cell
Cell: a = 7.571 Å, b = 5.930 Å, c = 10.333 Å
K ×4 at 0.5018 0.7500 0.7937; neighbours 9 O at 2.68–3.28 Å
K ×4 at 0.3356 0.7500 0.4199; neighbours 10 O at 2.59–3.24 Å
Se ×4 at 0.2787 0.7500 0.0810; neighbours 4 O at 1.63–1.64 Å
O ×4 at 0.4933 0.7500 0.0707; neighbours 1 Se at 1.63 Å, 4 K at 2.59–3.28 Å
O ×4 at 0.1879 0.7500 0.9365; neighbours 1 Se at 1.64 Å, 5 K at 2.76–3.05 Å
O ×8 at 0.7890 0.4754 0.8418; neighbours 1 Se at 1.64 Å, 5 K at 2.68–3.24 Å
Volume 116.0 Å³ per formula unit, formation energy -1.656 eV/atom

---

KSeO4
Space group Pbca (No. 61), 96 atoms in the conventional cell
Cell: a = 8.348 Å, b = 10.086 Å, c = 20.164 Å
K ×8 at 0.1011 0.3345 0.1288; neighbours 9 O at 2.73–3.29 Å
K ×8 at 0.1399 0.1713 0.3839; neighbours 8 O at 2.65–3.07 Å
Se ×8 at 0.0222 0.4855 0.2895; neighbours 4 O at 1.61–1.69 Å
Se ×8 at 0.2287 0.0996 0.0069; neighbours 4 O at 1.61–1.70 Å
O ×8 at 0.0319 0.0240 0.2847; neighbours 1 Se at 1.61 Å, 2 K at 2.65–2.82 Å
O ×8 at 0.1675 0.3685 0.2868; neighbours 1 Se at 1.69 Å, 2 K at 2.80–3.25 Å
O ×8 at 0.3235 0.4128 0.4374; neighbours 1 Se at 1.61 Å, 3 K at 2.79–3.07 Å
O ×8 at 0.4360 0.1106 0.3359; neighbours 1 Se at 1.61 Å, 2 K at 2.72 Å
O ×8 at 0.3383 0.0974 0.0755; neighbours 1 Se at 1.66 Å, 3 K at 2.75–3.29 Å
O ×8 at 0.4090 0.3715 0.1744; neighbours 1 Se at 1.66 Å, 2 K at 2.76–3.03 Å
O ×8 at 0.3461 0.4512 0.0313; neighbours 1 Se at 1.70 Å, 1 K at 3.07 Å
O ×8 at 0.0986 0.2173 0.0069; neighbours 1 Se at 1.61 Å, 2 K at 2.73–2.74 Å
Volume 106.1 Å³ per formula unit, formation energy -0.937 eV/atom